## Crystal structures (computed, from a machine-learned potential, ±0.03 eV/atom)

Na3Zn2Al2PS5O24
Space group P1 (No. 1), 111 atoms in the conventional cell
Cell: a = 8.364 Å, b = 8.403 Å, c = 21.361 Å, α = 90.64 °, β = 90.39 °, γ = 119.74 °
Na: neighbours 6 to 9 O at 2.20–2.96 Å
Al: neighbours 6 O at 1.76–2.01 Å
Zn: neighbours 6 O at 1.93–2.33 Å
P: neighbours 4 O at 1.51–1.56 Å
S: neighbours 4 O at 1.44–1.49 Å
O: neighbours 0 to 1 S at 1.44–1.49 Å, 0 to 1 Al at 1.76–2.01 Å, 0 to 2 Na at 2.20–2.96 Å, 0 to 1 P at 1.51–1.56 Å, 0 to 1 Zn at 1.93–2.33 Å
Volume 434.5 Å³ per formula unit, formation energy -2.114 eV/atom

Na5Zn2Al2P3S3O24
Space group P1 (No. 1), 117 atoms in the conventional cell
Cell: a = 8.562 Å, b = 8.562 Å, c = 21.179 Å, α = 90.75 °, β = 90.74 °, γ = 119.75 °
Na: neighbours 6 to 9 O at 2.21–3.04 Å
Al: neighbours 6 O at 1.80–2.19 Å
Zn: neighbours 5 to 6 O at 1.90–2.21 Å
P: neighbours 4 O at 1.49–1.56 Å
S: neighbours 4 O at 1.42–1.49 Å
O: neighbours 0 to 1 P at 1.49–1.56 Å, 0 to 1 Zn at 1.90–2.21 Å, 0 to 1 S at 1.42–1.49 Å, 0 to 3 Na at 2.21–3.04 Å, 0 to 1 Al at 1.80–2.19 Å
Volume 449.2 Å³ per formula unit, formation energy -2.314 eV/atom